# Relaxed crystal structures (computed, ±3 kJ/mol per atom)

### TlCr3V2S8
Space group Cm (No. 8), 28 atoms in the conventional cell
Cell: a = 17.437 Å, b = 3.371 Å, c = 8.604 Å, β = 103.59 °
Tl ×2 at 0.9896 0.0000 0.9888
V ×2 at 0.6475 0.5000 0.4821
V ×2 at 0.5107 0.0000 0.4999
Cr ×2 at 0.7064 0.5000 0.8369
Cr ×2 at 0.7971 0.0000 0.1684
Cr ×2 at 0.8429 0.0000 0.5197
S ×2 at 0.9157 0.5000 0.6730
S ×2 at 0.5867 0.0000 0.3095
S ×2 at 0.7364 0.0000 0.6530
S ×2 at 0.7602 0.5000 0.3465
S ×2 at 0.8336 0.5000 0.0088
S ×2 at 0.6707 0.0000 0.9958
S ×2 at 0.5743 0.5000 0.6741
S ×2 at 0.9281 0.0000 0.3435
Volume 245.8 Å³ per formula unit, formation energy -1270 kJ/mol

### Tl2CrV9S16
Space group P2/m (No. 10), 28 atoms in the conventional cell
Cell: a = 8.452 Å, b = 3.292 Å, c = 17.433 Å, β = 103.56 °
Tl ×1 at 0.5000 0.5000 0.5000
Tl ×1 at 0.0000 0.0000 0.0000
V ×2 at 0.8481 0.5000 0.7089
V ×2 at 0.3557 0.0000 0.2113
V ×2 at 0.1543 0.5000 0.6475
V ×2 at 0.6689 0.0000 0.1559
V ×1 at 0.0000 0.0000 0.5000
Cr ×1 at 0.5000 0.5000 0.0000
S ×2 at 0.2324 0.5000 0.9155
S ×2 at 0.7325 0.0000 0.4161
S ×2 at 0.4161 0.5000 0.7567
S ×2 at 0.9253 0.0000 0.2622
S ×2 at 0.8376 0.5000 0.8387
S ×2 at 0.3447 0.0000 0.3409
S ×2 at 0.8941 0.5000 0.5731
S ×2 at 0.4054 0.0000 0.0756
Volume 471.6 Å³ per formula unit, formation energy -2749 kJ/mol

### TlCr2V3S8
Space group C2/m (No. 12), 28 atoms in the conventional cell
Cell: a = 17.068 Å, b = 3.336 Å, c = 8.666 Å, β = 102.42 °
Tl ×2 at 0.5000 0.5000 0.0000
V ×4 at 0.8546 0.0000 0.5163
V ×2 at 0.5000 0.0000 0.5000
Cr ×4 at 0.7944 0.0000 0.1667
S ×4 at 0.9292 0.0000 0.3279
S ×4 at 0.6674 0.0000 0.9935
S ×4 at 0.7374 0.0000 0.6486
S ×4 at 0.5855 0.0000 0.3135
Volume 240.9 Å³ per formula unit, formation energy -1312 kJ/mol

### TlCr4VS8
Space group Cm (No. 8), 28 atoms in the conventional cell
Cell: a = 17.636 Å, b = 3.435 Å, c = 8.564 Å, β = 104.35 °
Tl ×2 at 0.5051 0.5000 0.0070
V ×2 at 0.8471 0.0000 0.5238
Cr ×2 at 0.7022 0.5000 0.8337
Cr ×2 at 0.7944 0.0000 0.1638
Cr ×2 at 0.6588 0.5000 0.4778
Cr ×2 at 0.9955 0.5000 0.4989
S ×2 at 0.9160 0.5000 0.6867
S ×2 at 0.5849 0.0000 0.3270
S ×2 at 0.7381 0.0000 0.6563
S ×2 at 0.7628 0.5000 0.3426
S ×2 at 0.5732 0.5000 0.6512
S ×2 at 0.9258 0.0000 0.3343
S ×2 at 0.8288 0.5000 0.0060
S ×2 at 0.6672 0.0000 0.9909
Volume 251.3 Å³ per formula unit, formation energy -1230 kJ/mol

### Tm4CrS7
Space group P1 (No. 1), 12 atoms in the conventional cell
Cell: a = 3.750 Å, b = 6.413 Å, c = 11.265 Å, α = 105.59 °, β = 90.68 °, γ = 105.68 °
Tm ×1 at 0.6790 0.3710 0.7809
Tm ×1 at 0.3033 0.6048 0.1935
Tm ×1 at 0.9925 0.9862 0.9936
Tm ×1 at 0.1327 0.2373 0.4336
Cr ×1 at 0.8876 0.7780 0.5760
S ×1 at 0.7524 0.5014 0.3638
S ×1 at 0.2440 0.5440 0.6479
S ×1 at 0.3329 0.6627 0.9468
S ×1 at 0.6522 0.3079 0.0527
S ×1 at 0.0340 0.0601 0.7754
S ×1 at 0.9547 0.9221 0.2166
S ×1 at 0.5348 0.0246 0.5193
Volume 250.2 Å³ per formula unit, formation energy -2401 kJ/mol

### CrV2S4
Space group C2/m (No. 12), 14 atoms in the conventional cell
Cell: a = 12.417 Å, b = 3.274 Å, c = 5.816 Å, β = 115.09 °
V ×4 at 0.2403 0.5000 0.6826
Cr ×2 at 0.0000 0.0000 0.0000
S ×4 at 0.1383 0.5000 0.9801
S ×4 at 0.3919 0.5000 0.5511
Volume 107.1 Å³ per formula unit, formation energy -732 kJ/mol

### Cr14VS20
Space group C2/m (No. 12), 70 atoms in the conventional cell
Cell: a = 12.635 Å, b = 3.431 Å, c = 26.566 Å, β = 92.17 °
V ×2 at 0.5000 0.5000 0.0000
Cr ×4 at 0.4065 0.0000 0.8552
Cr ×4 at 0.1050 0.5000 0.6554
Cr ×4 at 0.3040 0.5000 0.4554
Cr ×4 at 0.0028 0.0000 0.2554
Cr ×4 at 0.2008 0.0000 0.0549
Cr ×4 at 0.2017 0.0000 0.8001
Cr ×4 at 0.4005 0.0000 0.6000
S ×4 at 0.4688 0.5000 0.9091
S ×4 at 0.1678 0.0000 0.7094
S ×4 at 0.3666 0.0000 0.5093
S ×4 at 0.0656 0.5000 0.3093
S ×4 at 0.2634 0.5000 0.1089
S ×4 at 0.0616 0.5000 0.8044
S ×4 at 0.2602 0.5000 0.6045
S ×4 at 0.4592 0.5000 0.4044
S ×4 at 0.1580 0.0000 0.2045
S ×4 at 0.3599 0.0000 0.0061
Volume 575.4 Å³ per formula unit, formation energy -3093 kJ/mol

### Cr5V4S10
Space group P-1 (No. 2), 19 atoms in the conventional cell
Cell: a = 5.965 Å, b = 6.696 Å, c = 8.248 Å, α = 74.10 °, β = 68.91 °, γ = 89.91 °
V ×2 at 0.7907 0.5978 0.4000
V ×2 at 0.5990 0.2017 0.7982
Cr ×2 at 0.8976 0.2911 0.1934
Cr ×2 at 0.7154 0.8996 0.6009
Cr ×1 at 0.5000 0.5000 0.0000
S ×2 at 0.3902 0.8495 0.8975
S ×2 at 0.5853 0.2455 0.4950
S ×2 at 0.9879 0.0514 0.7030
S ×2 at 0.1758 0.4503 0.3012
S ×2 at 0.7833 0.6425 0.0985
Volume 293.9 Å³ per formula unit, formation energy -1719 kJ/mol